Polymorphs of VMo2S4 (calculated, ±1.1 kcal/mol)

A) P1, 118.3 Å³ per formula unit, energy above the lowest 64.9 kcal/mol; a = 9.215 Å, b = 9.908 Å, c = 11.937 Å, α = 109.1 °, β = 90.4 °, γ = 111.7 °
   V: 4 to 7 S at 2.26–3.14 Å, 0 to 1 V at 2.59 Å, 0 to 2 Mo at 2.47–2.88 Å
   Mo: 4 to 6 S at 2.26–2.88 Å, 0 to 5 Mo at 2.49–2.89 Å, 0 to 2 V at 2.47–2.88 Å
   S: 1 to 5 Mo at 2.26–2.88 Å, 0 to 3 V at 2.26–3.14 Å, 0 to 1 S at 2.09 Å

B) C2/c, 112.8 Å³ per formula unit, energy above the lowest 0.0 kcal/mol; a = 11.894 Å, b = 6.470 Å, c = 12.861 Å, β = 114.3 °
   V: 6 S at 2.42–2.47 Å
   Mo: 6 S at 2.36–2.59 Å, 1 to 2 Mo at 2.75–2.83 Å
   S: 3 Mo at 2.36–2.59 Å, 1 to 2 V at 2.42–2.47 Å

C) P1, 116.6 Å³ per formula unit, energy above the lowest 41.3 kcal/mol; a = 6.730 Å, b = 9.619 Å, c = 15.506 Å, α = 89.2 °, β = 79.9 °, γ = 70.9 °
   V: 5 to 6 S at 2.27–2.90 Å, 0 to 3 Mo at 2.61–2.86 Å
   Mo: 5 to 6 S at 2.23–2.87 Å, 0 to 2 Mo at 2.73–2.89 Å, 0 to 3 V at 2.61–2.86 Å
   S: 0 to 3 V at 2.27–2.90 Å, 1 to 4 Mo at 2.23–2.87 Å

Polymorphs of VMoO5 (±5 kJ/mol)

A) P4/n, 90.9 Å³ per formula unit, energy above the lowest 0.0 kJ/mol
   V: 6 O at 1.60–2.58 Å
   Mo: 4 O at 1.76 Å
   O: 0 to 1 Mo at 1.76 Å, 1 to 2 V at 1.60–2.58 Å

B) Cm, 83.7 Å³ per formula unit, energy above the lowest 22.6 kJ/mol
   V: 6 O at 1.62–2.20 Å
   Mo: 6 O at 1.72–2.42 Å
   O: 1 to 2 V at 1.62–2.20 Å, 1 to 2 Mo at 1.72–2.42 Å

C) P1, 90.0 Å³ per formula unit, energy above the lowest 0.0 kJ/mol
   V: 6 O at 1.60–2.46 Å
   Mo: 6 O at 1.69–2.39 Å
   O: 0 to 2 Mo at 1.69–2.39 Å, 0 to 2 V at 1.60–2.46 Å